# Relaxed crystal structures (computed, ±0.05 eV per atom)

LuRh2
Space group Fd-3m (No. 227), 24 atoms in the conventional cell, origin choice 2
Cell: a = 7.393 Å
Lu ×8 at 0.3750 0.3750 0.8750; neighbours 12 Rh at 3.06 Å, 4 Lu at 3.20 Å
Rh ×16 at 0.5000 0.0000 0.0000; neighbours 6 Rh at 2.61 Å, 6 Lu at 3.06 Å
Volume 50.5 Å³ per formula unit, formation energy -2.20 eV per formula unit

MgYGa
Space group P-62m (No. 189), 9 atoms in the conventional cell
Cell: a = 7.254 Å, c = 4.401 Å
Y ×3 at 0.0000 0.5732 0.0000; neighbours 5 Ga at 3.08 Å, 6 Mg at 3.25–3.48 Å, 6 Y at 3.74–4.40 Å
Mg ×3 at 0.0000 0.2437 0.5000; neighbours 4 Ga at 2.80–2.82 Å, 2 Mg at 3.06 Å, 6 Y at 3.25–3.48 Å
Ga ×2 at 0.3333 0.6667 0.5000; neighbours 3 Mg at 2.80 Å, 6 Y at 3.08 Å
Ga ×1 at 0.0000 0.0000 0.0000; neighbours 6 Mg at 2.82 Å, 3 Y at 3.10 Å
Volume 66.9 Å³ per formula unit, formation energy -1.70 eV per formula unit

Mg14BBi
Space group Cm (No. 8), 32 atoms in the conventional cell
Cell: a = 10.469 Å, b = 6.534 Å, c = 10.849 Å, β = 91.59 °
Mg ×2 at 0.8684 0.5000 0.5707; neighbours 12 Mg at 3.09–3.27 Å
Mg ×2 at 0.8653 0.0000 0.5653; neighbours 12 Mg at 3.14–3.27 Å
Mg ×4 at 0.6203 0.7537 0.1384; neighbours 1 B at 2.27 Å, 9 Mg at 3.13–3.37 Å, 2 Bi at 3.20–3.28 Å
Mg ×4 at 0.6187 0.7421 0.6496; neighbours 11 Mg at 3.08–3.37 Å
Mg ×4 at 0.3616 0.7470 0.3167; neighbours 1 B at 2.29 Å, 11 Mg at 3.14–3.37 Å, 1 Bi at 3.34 Å
Mg ×4 at 0.3712 0.7543 0.8144; neighbours 1 Bi at 3.03 Å, 9 Mg at 3.09–3.32 Å
Mg ×2 at 0.6116 0.5000 0.3968; neighbours 1 B at 2.29 Å, 12 Mg at 3.17–3.27 Å
Mg ×2 at 0.8738 0.5000 0.0651; neighbours 1 B at 2.29 Å, 9 Mg at 3.13–3.25 Å, 2 Bi at 3.27 Å
Mg ×2 at 0.6095 0.0000 0.4005; neighbours 12 Mg at 3.17–3.27 Å
Mg ×2 at 0.6170 0.0000 0.8874; neighbours 9 Mg at 3.08–3.25 Å, 1 Bi at 3.17 Å
Bi ×2 at 0.8741 0.0000 0.0481; neighbours 11 Mg at 3.03–3.34 Å
B ×2 at 0.7390 0.5000 0.2281; neighbours 6 Mg at 2.27–2.29 Å
Volume 370.9 Å³ per formula unit, formation energy 1.41 eV per formula unit

ScFe2Si2
Space group Pbcm (No. 57), 20 atoms in the conventional cell
Cell: a = 7.452 Å, b = 7.071 Å, c = 4.982 Å
Sc ×4 at 0.2510 0.4042 0.7500; neighbours 8 Si at 2.70–3.12 Å, 8 Fe at 2.75–3.21 Å, 2 Sc at 3.31 Å
Fe ×4 at 0.3840 0.0106 0.7500; neighbours 5 Si at 2.26–2.43 Å, 4 Sc at 2.75–2.95 Å, 4 Fe at 2.98–3.04 Å
Fe ×4 at 0.8821 0.2500 0.0000; neighbours 5 Si at 2.41–2.49 Å, 4 Fe at 2.49–2.98 Å, 4 Sc at 2.92–3.21 Å
Si ×4 at 0.0834 0.0502 0.7500; neighbours 5 Fe at 2.26–2.47 Å, 4 Sc at 2.70–2.81 Å
Si ×4 at 0.5484 0.2500 0.0000; neighbours 5 Fe at 2.28–2.49 Å, 2 Si at 2.49 Å, 4 Sc at 2.77–3.12 Å
Volume 65.6 Å³ per formula unit, formation energy -3.09 eV per formula unit

RbLaCl4O4
Space group P2_1 (No. 4), 20 atoms in the conventional cell
Cell: a = 6.772 Å, b = 7.666 Å, c = 8.525 Å, β = 90.01 °
Rb ×2 at 0.7501 0.5000 0.9099; neighbours 8 O at 2.82–3.71 Å, 6 Cl at 3.22–3.77 Å
La ×2 at 0.2499 0.4995 0.5358; neighbours 2 O at 2.34 Å, 8 Cl at 2.93–3.47 Å
Cl ×2 at 0.4612 0.1394 0.7166; neighbours 1 O at 1.66 Å, 2 La at 3.10–3.47 Å, 2 Rb at 3.65–3.77 Å
Cl ×2 at 0.0388 0.8602 0.7166; neighbours 1 O at 1.66 Å, 2 La at 3.10–3.47 Å, 2 Rb at 3.65–3.76 Å
Cl ×2 at 0.4729 0.2534 0.3331; neighbours 2 La at 2.93–2.97 Å, 1 Rb at 3.22 Å
Cl ×2 at 0.0272 0.7459 0.3328; neighbours 2 La at 2.93–2.97 Å, 1 Rb at 3.22 Å
O ×2 at 0.4580 0.3561 0.7132; neighbours 1 Cl at 1.66 Å, 1 La at 2.34 Å, 1 Rb at 2.82 Å
O ×2 at 0.0416 0.6434 0.7129; neighbours 1 Cl at 1.66 Å, 1 La at 2.34 Å, 1 Rb at 2.82 Å
O ×2 at 0.2823 0.5751 0.9884; neighbours 1 O at 1.20 Å, 3 Rb at 3.29–3.71 Å
O ×2 at 0.2188 0.4283 0.9897; neighbours 1 O at 1.20 Å, 3 Rb at 3.29–3.70 Å
Volume 221.3 Å³ per formula unit, formation energy -14.17 eV per formula unit

V3O7
Space group Pmmn (No. 59), 20 atoms in the conventional cell, origin choice 2
Cell: a = 5.370 Å, b = 10.639 Å, c = 4.320 Å
V ×4 at 0.7500 0.4772 0.6121; neighbours 5 O at 1.58–1.98 Å
V ×2 at 0.7500 0.7500 0.3801; neighbours 6 O at 1.59–2.73 Å
O ×8 at 0.0194 0.3851 0.4972; neighbours 3 V at 1.82–1.98 Å
O ×2 at 0.7500 0.7500 0.0119; neighbours 2 V at 1.59–2.73 Å
O ×4 at 0.7500 0.0297 0.9774; neighbours 1 V at 1.58 Å
Volume 123.4 Å³ per formula unit, formation energy -23.66 eV per formula unit